Relaxed crystal structure (calculated, ±1.2 kcal/mol per atom)

CoH13C2N4O9
Space group P2_1/c (No. 14), 116 atoms in the conventional cell
Cell: a = 7.768 Å, b = 10.227 Å, c = 13.265 Å, β = 116.72 °
Co ×4 at 0.1336 0.3830 0.6888; neighbours 3 O at 1.89–1.94 Å, 3 N at 1.92 Å
H ×4 at 0.1335 0.5373 0.8324; neighbours 1 N at 1.02 Å
H ×4 at 0.3570 0.4932 0.8656; neighbours 1 N at 1.02 Å
H ×4 at 0.2148 0.3924 0.8904; neighbours 1 N at 1.02 Å
H ×4 at 0.3077 0.1726 0.7207; neighbours 1 N at 1.02 Å
H ×4 at 0.4079 0.2615 0.8360; neighbours 1 N at 1.02 Å
H ×4 at 0.4601 0.2869 0.7310; neighbours 1 N at 1.02 Å
H ×4 at 0.1711 0.5460 0.5676; neighbours 1 N at 1.02 Å
H ×4 at 0.2865 0.5968 0.6984; neighbours 1 N at 1.02 Å
H ×4 at 0.3922 0.4930 0.6483; neighbours 1 N at 1.02 Å
H ×4 at 0.1464 0.2896 0.5150; neighbours 1 O at 0.99 Å
H ×4 at 0.9498 0.2396 0.5157; neighbours 1 O at 0.99 Å
H ×4 at 0.6424 0.6443 0.5415; neighbours 1 O at 0.98 Å
H ×4 at 0.5452 0.7456 0.4447; neighbours 1 O at 0.97 Å
C ×4 at 0.7728 0.4433 0.6447; neighbours 2 O at 1.23–1.28 Å, 1 C at 1.54 Å
C ×4 at 0.8088 0.3029 0.6918; neighbours 2 O at 1.24–1.27 Å, 1 C at 1.54 Å
N ×4 at 0.2185 0.4603 0.8351; neighbours 3 H at 1.02 Å, 1 Co at 1.92 Å
N ×4 at 0.3503 0.2651 0.7503; neighbours 3 H at 1.02 Å, 1 Co at 1.93 Å
N ×4 at 0.2639 0.5173 0.6473; neighbours 3 H at 1.02 Å, 1 Co at 1.93 Å
N ×4 at 0.7552 0.0589 0.4078; neighbours 3 O at 1.24–1.26 Å
O ×4 at 0.9125 0.4917 0.6311; neighbours 1 C at 1.28 Å, 1 Co at 1.89 Å
O ×4 at 0.9776 0.2596 0.7192; neighbours 1 C at 1.27 Å, 1 Co at 1.91 Å
O ×4 at 0.6191 0.4995 0.6203; neighbours 1 C at 1.23 Å
O ×4 at 0.6763 0.2404 0.6966; neighbours 1 C at 1.24 Å
O ×4 at 0.0461 0.3107 0.5387; neighbours 2 H at 0.99 Å, 1 Co at 1.94 Å
O ×4 at 0.6628 0.7279 0.5130; neighbours 2 H at 0.97 Å
O ×4 at 0.7429 0.1524 0.4666; neighbours 1 N at 1.26 Å
O ×4 at 0.6239 0.9751 0.3710; neighbours 1 N at 1.25 Å
O ×4 at 0.8953 0.0513 0.3870; neighbours 1 N at 1.24 Å
Volume 235.3 Å³ per formula unit, formation energy −524 kcal/mol